## Crystal structures (computed, ±0.05 eV/atom)

### HoMn2Ge2
Space group I4/mmm (No. 139), 10 atoms in the conventional cell
Cell: a = 3.932 Å, c = 10.835 Å
Ho ×2; neighbours 8 Ge at 3.05 Å, 8 Mn at 3.35 Å, 4 Ho at 3.93 Å
Mn ×4; neighbours 4 Ge at 2.45 Å, 4 Mn at 2.78 Å, 4 Ho at 3.35 Å
Ge ×4; neighbours 4 Mn at 2.45 Å, 1 Ge at 2.50 Å, 4 Ho at 3.05 Å
Volume 83.8 Å³ per formula unit, formation energy -0.589 eV/atom

---

### Ho2MnGe4O12
Space group Cmme (No. 67), 76 atoms in the conventional cell
Cell: a = 13.906 Å, b = 14.043 Å, c = 4.955 Å
Ho ×4; neighbours 6 O at 2.19–2.40 Å
Ho ×4; neighbours 8 O at 2.33–2.36 Å
Mn ×4; neighbours 6 O at 2.12–2.50 Å
Ge ×16; neighbours 4 O at 1.71–1.82 Å
O ×16; neighbours 1 Ge at 1.71 Å, 1 Mn at 2.12 Å, 1 Ho at 2.33 Å
O ×16; neighbours 1 Ge at 1.73 Å, 2 Ho at 2.19–2.36 Å
O ×8; neighbours 2 Ge at 1.77 Å, 1 Mn at 2.50 Å
O ×8; neighbours 2 Ge at 1.82 Å, 1 Ho at 2.40 Å
Volume 241.9 Å³ per formula unit, formation energy -2.589 eV/atom


## Crystal structures (±5 kJ/mol per atom)

### Ho6MnGe2S14
Space group P3 (No. 143), 23 atoms in the conventional cell
Cell: a = 9.734 Å, c = 5.738 Å
Ho ×3 at 0.5312 0.5565 0.9569; neighbours 8 S at 2.70–3.21 Å
Ho ×3 at 0.8019 0.1081 0.4622; neighbours 8 S at 2.72–3.26 Å
Mn ×1 at 0.6667 0.3333 0.2456; neighbours 6 S at 2.55–2.59 Å
Ge ×1 at 0.3333 0.6667 0.3758; neighbours 4 S at 2.18–2.21 Å
Ge ×1 at 0.0000 0.0000 0.8833; neighbours 4 S at 2.17–2.22 Å
S ×3 at 0.5701 0.8141 0.2160; neighbours 1 Ge at 2.21 Å, 3 Ho at 2.77–2.97 Å
S ×3 at 0.7634 0.8519 0.7221; neighbours 1 Ge at 2.22 Å, 3 Ho at 2.77–2.95 Å
S ×1 at 0.3333 0.6667 0.7552; neighbours 1 Ge at 2.18 Å, 3 Ho at 2.87 Å
S ×1 at 0.0000 0.0000 0.2620; neighbours 1 Ge at 2.17 Å, 3 Ho at 2.86 Å
S ×3 at 0.4123 0.2338 0.0085; neighbours 1 Mn at 2.55 Å, 4 Ho at 2.70–3.26 Å
S ×3 at 0.9210 0.4309 0.4941; neighbours 1 Mn at 2.59 Å, 4 Ho at 2.72–3.21 Å
Volume 470.8 Å³ per formula unit, formation energy -4026 kJ/mol

---

### HoMn6Sn4Ge2
Space group P6/mmm (No. 191), 13 atoms in the conventional cell
Cell: a = 5.350 Å, c = 8.680 Å
Ho ×1 at 0.0000 0.0000 0.0000; neighbours 2 Sn at 2.91 Å, 6 Ge at 3.09 Å, 12 Mn at 3.36 Å
Mn ×6 at 0.5000 0.0000 0.2336; neighbours 2 Ge at 2.55 Å, 4 Mn at 2.68 Å, 4 Sn at 2.78–2.82 Å, 2 Ho at 3.36 Å
Sn ×2 at 0.3333 0.6667 0.5000; neighbours 6 Mn at 2.78 Å, 9 Sn at 3.09–3.40 Å
Sn ×2 at 0.0000 0.0000 0.3352; neighbours 6 Mn at 2.82 Å, 7 Sn at 2.86–3.40 Å, 1 Ho at 2.91 Å
Ge ×2 at 0.3333 0.6667 0.0000; neighbours 6 Mn at 2.55 Å, 3 Ho at 3.09 Å
Volume 215.2 Å³ per formula unit, formation energy -377 kJ/mol

---

### NaHo4Ge2O11
Space group Pnma (No. 62), 72 atoms in the conventional cell
Cell: a = 6.695 Å, b = 21.490 Å, c = 6.879 Å
Na ×4 at 0.1389 0.2500 0.7660; neighbours 7 O at 2.41–2.89 Å
Ho ×8 at 0.2209 0.4879 0.3732; neighbours 7 O at 2.20–2.54 Å
Ho ×8 at 0.4063 0.3484 0.1262; neighbours 7 O at 2.22–2.52 Å
Ge ×8 at 0.4217 0.3733 0.5912; neighbours 4 O at 1.71–1.78 Å
O ×8 at 0.2205 0.3829 0.4266; neighbours 1 Ge at 1.77 Å, 3 Ho at 2.26–2.52 Å
O ×8 at 0.3904 0.4550 0.1147; neighbours 4 Ho at 2.20–2.32 Å
O ×4 at 0.5126 0.2500 0.0987; neighbours 2 Ho at 2.24 Å, 1 Na at 2.65 Å
O ×8 at 0.0804 0.3384 0.0781; neighbours 1 Ge at 1.75 Å, 2 Ho at 2.22–2.35 Å, 1 Na at 2.89 Å
O ×8 at 0.3887 0.3298 0.7972; neighbours 1 Ge at 1.71 Å, 1 Ho at 2.30 Å, 2 Na at 2.41–2.44 Å
O ×8 at 0.4605 0.4537 0.6389; neighbours 1 Ge at 1.78 Å, 3 Ho at 2.38–2.54 Å
Volume 247.4 Å³ per formula unit, formation energy -5264 kJ/mol

---

### NaHoGeO4
Space group Pnma (No. 62), 28 atoms in the conventional cell
Cell: a = 11.342 Å, b = 6.440 Å, c = 5.248 Å
Na ×4 at 0.5000 0.0000 0.0000; neighbours 6 O at 2.36–2.51 Å
Ho ×4 at 0.7224 0.7500 0.5021; neighbours 6 O at 2.20–2.34 Å
Ge ×4 at 0.4029 0.7500 0.5560; neighbours 4 O at 1.72–1.78 Å
O ×4 at 0.5457 0.7500 0.6764; neighbours 1 Ge at 1.74 Å, 1 Ho at 2.20 Å, 2 Na at 2.40 Å
O ×8 at 0.6735 0.0429 0.2913; neighbours 1 Ge at 1.78 Å, 2 Ho at 2.26–2.34 Å, 1 Na at 2.51 Å
O ×4 at 0.8905 0.7500 0.2712; neighbours 1 Ge at 1.72 Å, 1 Ho at 2.26 Å, 2 Na at 2.36 Å
Volume 95.8 Å³ per formula unit, formation energy -1898 kJ/mol

---

### Ho3NiGe2
Space group Pnma (No. 62), 24 atoms in the conventional cell
Cell: a = 11.262 Å, b = 4.132 Å, c = 11.087 Å
Ho ×4 at 0.3793 0.2500 0.0583; neighbours 3 Ni at 2.93–2.96 Å, 5 Ge at 2.95–3.03 Å, 9 Ho at 3.37–4.13 Å
Ho ×4 at 0.0556 0.2500 0.1263; neighbours 1 Ni at 2.80 Å, 5 Ge at 2.95–3.11 Å, 11 Ho at 3.70–4.13 Å
Ho ×4 at 0.2195 0.2500 0.8014; neighbours 2 Ni at 2.78 Å, 5 Ge at 2.96–3.51 Å, 10 Ho at 3.37–4.13 Å
Ni ×4 at 0.1286 0.2500 0.3677; neighbours 3 Ge at 2.48 Å, 6 Ho at 2.78–2.96 Å
Ge ×4 at 0.4818 0.2500 0.8131; neighbours 2 Ni at 2.49 Å, 7 Ho at 2.95 Å
Ge ×4 at 0.3077 0.2500 0.4973; neighbours 1 Ni at 2.48 Å, 8 Ho at 2.95–3.51 Å
Volume 129.0 Å³ per formula unit, formation energy -514 kJ/mol

---

### HoNiGe
Space group C2/m (No. 12), 12 atoms in the conventional cell
Cell: a = 10.077 Å, b = 4.108 Å, c = 6.793 Å, β = 131.88 °
Ho ×4 at 0.0509 0.5000 0.8102; neighbours 6 Ni at 2.92–3.19 Å, 6 Ge at 2.95–3.14 Å, 6 Ho at 3.35–4.11 Å
Ni ×4 at 0.3300 0.5000 0.7742; neighbours 3 Ge at 2.38–2.57 Å, 1 Ni at 2.67 Å, 6 Ho at 2.92–3.19 Å
Ge ×4 at 0.1692 0.0000 0.6040; neighbours 3 Ni at 2.38–2.57 Å, 1 Ge at 2.68 Å, 6 Ho at 2.95–3.14 Å
Volume 52.3 Å³ per formula unit, formation energy -230 kJ/mol

---

### HoNi5Ge3
Space group Pnma (No. 62), 36 atoms in the conventional cell
Cell: a = 18.960 Å, b = 3.834 Å, c = 6.766 Å
Ho ×4 at 0.1449 0.2500 0.6216; neighbours 8 Ge at 2.94–3.83 Å, 12 Ni at 3.03–3.56 Å, 2 Ho at 3.83 Å
Ni ×4 at 0.2997 0.2500 0.8113; neighbours 4 Ge at 2.36–2.42 Å, 5 Ni at 2.60–2.79 Å, 3 Ho at 3.03–3.20 Å
Ni ×4 at 0.4969 0.2500 0.1332; neighbours 4 Ge at 2.35–2.44 Å, 5 Ni at 2.56–2.68 Å, 3 Ho at 3.29 Å
Ni ×4 at 0.0129 0.2500 0.8821; neighbours 4 Ge at 2.32–2.37 Å, 7 Ni at 2.54–3.06 Å, 1 Ho at 3.06 Å
Ni ×4 at 0.1129 0.2500 0.1394; neighbours 5 Ge at 2.37–2.53 Å, 8 Ni at 2.57–3.06 Å, 2 Ho at 3.32–3.56 Å
Ni ×4 at 0.2927 0.2500 0.4281; neighbours 4 Ge at 2.30–2.38 Å, 5 Ni at 2.60–2.99 Å, 3 Ho at 3.06–3.09 Å
Ge ×4 at 0.4139 0.2500 0.4063; neighbours 7 Ni at 2.30–2.53 Å, 2 Ho at 2.94 Å
Ge ×4 at 0.2377 0.2500 0.1186; neighbours 7 Ni at 2.34–2.42 Å, 4 Ho at 2.94–3.83 Å
Ge ×4 at 0.4235 0.2500 0.8524; neighbours 7 Ni at 2.32–2.50 Å, 2 Ho at 2.94 Å
Volume 123.0 Å³ per formula unit, formation energy -516 kJ/mol

---

### HoNiGe3
Space group Cmmm (No. 65), 20 atoms in the conventional cell
Cell: a = 4.047 Å, b = 21.403 Å, c = 4.037 Å
Ho ×4 at 0.5000 0.3322 0.5000; neighbours 10 Ge at 3.04–3.19 Å, 4 Ni at 3.11 Å, 6 Ho at 4.04–4.06 Å
Ni ×4 at 0.5000 0.1108 0.0000; neighbours 5 Ge at 2.27–2.32 Å, 4 Ho at 3.11 Å
Ge ×4 at 0.5000 0.2169 0.0000; neighbours 1 Ni at 2.27 Å, 2 Ge at 2.47 Å, 6 Ho at 3.04–3.19 Å
Ge ×4 at 0.5000 0.0572 0.5000; neighbours 2 Ni at 2.32 Å, 5 Ge at 2.45–2.86 Å, 2 Ho at 3.12 Å
Ge ×4 at 0.5000 0.4427 0.0000; neighbours 2 Ni at 2.32 Å, 5 Ge at 2.45–2.86 Å, 2 Ho at 3.11 Å
Volume 87.4 Å³ per formula unit, formation energy -308 kJ/mol